## Crystal structures (computed, ±0.05 eV per atom)

AgH16SiC7S3O3F3
Space group C2/c (No. 15), 272 atoms in the conventional cell
Cell: a = 26.920 Å, b = 7.989 Å, c = 16.949 Å, β = 122.13 °
Si ×8 at 0.6672 0.3806 0.8020
Ag ×4 at 0.0000 0.9790 0.7500
Ag ×4 at 0.0000 0.5997 0.7500
H ×8 at 0.6055 0.2660 0.6420
H ×8 at 0.9660 0.7148 0.5689
H ×8 at 0.9425 0.9152 0.5149
H ×8 at 0.9947 0.7991 0.5026
H ×8 at 0.5971 0.9631 0.6150
H ×8 at 0.0602 0.3302 0.6522
H ×8 at 0.0210 0.4958 0.5731
H ×8 at 0.2058 0.8888 0.9699
H ×8 at 0.1294 0.9200 0.9061
H ×8 at 0.1585 0.7158 0.9180
H ×8 at 0.7220 0.1237 0.8129
H ×8 at 0.7305 0.2794 0.7466
H ×8 at 0.7700 0.2939 0.8694
H ×8 at 0.7123 0.6604 0.8311
H ×8 at 0.6664 0.6228 0.7104
H ×8 at 0.1359 0.1763 0.7778
C ×8 at 0.0968 0.7892 0.6973
C ×8 at 0.9789 0.8274 0.5483
C ×8 at 0.0633 0.4572 0.6317
C ×8 at 0.1661 0.3228 0.9987
C ×8 at 0.1646 0.8477 0.9086
C ×8 at 0.7280 0.2578 0.8080
C ×8 at 0.6706 0.6062 0.7777
S ×8 at 0.0368 0.9366 0.6483
S ×8 at 0.0853 0.5862 0.7326
S ×8 at 0.0863 0.2983 0.9261
O ×8 at 0.0664 0.4699 0.9126
O ×8 at 0.0756 0.2153 0.8425
O ×8 at 0.0733 0.1996 0.9841
F ×8 at 0.1799 0.4095 0.0752
F ×8 at 0.1869 0.4052 0.9541
F ×8 at 0.1931 0.1756 0.0256
Volume 385.9 Å³ per formula unit, formation energy -17.33 eV per formula unit

Na2Nb3O6
Space group P-1 (No. 2), 22 atoms in the conventional cell
Cell: a = 6.362 Å, b = 6.759 Å, c = 7.624 Å, α = 88.34 °, β = 65.58 °, γ = 63.72 °
Na ×2 at 0.8089 0.9697 0.6456
Na ×2 at 0.0376 0.6860 0.9305
Nb ×2 at 0.6938 0.0633 0.3077
Nb ×2 at 0.7549 0.5210 0.5605
Nb ×2 at 0.5269 0.2430 0.0386
O ×2 at 0.4130 0.0619 0.8718
O ×2 at 0.0848 0.9021 0.1489
O ×2 at 0.7622 0.2512 0.4530
O ×2 at 0.3214 0.2007 0.5413
O ×2 at 0.8718 0.5993 0.7476
O ×2 at 0.4931 0.4850 0.8337
Volume 131.4 Å³ per formula unit, formation energy -24.66 eV per formula unit

CsRb2TmCl6
Space group Fm-3m (No. 225), 40 atoms in the conventional cell
Cell: a = 11.520 Å
Cs ×4 at 0.0000 0.0000 0.5000
Rb ×8 at 0.7500 0.7500 0.7500
Tm ×4 at 0.5000 0.0000 0.5000
Cl ×24 at 0.7240 0.0000 0.5000
Volume 382.3 Å³ per formula unit, formation energy -23.64 eV per formula unit
Same arrangement of atoms: NaTl2GaF6, K2TlScF6, Eu2InNbO6